Relaxed crystal structures (calculated, ±0.03 eV per atom)

### AgBrO4
Space group Pnma (No. 62), 24 atoms in the conventional cell
Cell: a = 8.001 Å, b = 5.609 Å, c = 7.408 Å
Ag ×4 at 0.6899 0.2500 0.2084
Br ×4 at 0.5585 0.2500 0.6833
O ×8 at 0.5607 0.4865 0.8096
O ×4 at 0.3921 0.2500 0.5613
O ×4 at 0.2238 0.2500 0.9416
Volume 83.1 Å³ per formula unit, formation energy 1.09 eV per formula unit

### Ni2Mn3WP6O24
Space group P1 (No. 1), 36 atoms in the conventional cell
Cell: a = 8.346 Å, b = 8.353 Å, c = 8.520 Å, α = 61.17 °, β = 61.21 °, γ = 61.58 °
Mn ×1 at 0.3573 0.3567 0.3548
Mn ×1 at 0.1497 0.1432 0.1434
Mn ×1 at 0.6384 0.6456 0.6405
Ni ×1 at 0.9991 0.0052 0.0059
Ni ×1 at 0.5014 0.4995 0.4999
P ×1 at 0.4408 0.7512 0.0520
P ×1 at 0.7520 0.0465 0.4493
P ×1 at 0.0408 0.4480 0.7446
P ×1 at 0.9530 0.5386 0.2507
P ×1 at 0.2584 0.9497 0.5491
P ×1 at 0.5476 0.2567 0.9505
W ×1 at 0.8565 0.8531 0.8553
O ×1 at 0.6865 0.8864 0.4933
O ×1 at 0.8823 0.5076 0.6721
O ×1 at 0.4783 0.6858 0.9003
O ×1 at 0.2485 0.9184 0.0683
O ×1 at 0.6113 0.8375 0.9755
O ×1 at 0.4540 0.6051 0.2419
O ×1 at 0.9134 0.0646 0.2569
O ×1 at 0.6015 0.2373 0.4610
O ×1 at 0.0138 0.3884 0.1642
O ×1 at 0.2336 0.4630 0.5999
O ×1 at 0.9170 0.7476 0.0880
O ×1 at 0.1831 0.9951 0.4004
O ×1 at 0.8358 0.9752 0.6155
O ×1 at 0.0501 0.2555 0.9016
O ×1 at 0.7564 0.5453 0.4017
O ×1 at 0.9692 0.6124 0.8354
O ×1 at 0.4179 0.7506 0.5622
O ×1 at 0.0944 0.9102 0.7544
O ×1 at 0.5616 0.4140 0.7544
O ×1 at 0.3933 0.1803 0.9956
O ×1 at 0.7539 0.0914 0.9146
O ×1 at 0.5355 0.3033 0.1038
O ×1 at 0.1036 0.5293 0.3031
O ×1 at 0.3100 0.1017 0.5399
Volume 432.4 Å³ per formula unit, formation energy -80.17 eV per formula unit


Relaxed crystal structure (±0.05 eV per atom)

ErRuCo
Space group Imma (No. 74), 12 atoms in the conventional cell
Cell: a = 5.110 Å, b = 5.133 Å, c = 7.410 Å
Er ×4 at 0.5000 0.7500 0.6261; neighbours 6 Ru at 3.01–3.05 Å, 6 Co at 3.01–3.07 Å, 4 Er at 3.15–3.18 Å
Co ×4 at 0.2500 0.2500 0.7500; neighbours 2 Co at 2.56 Å, 4 Ru at 2.59 Å, 6 Er at 3.01–3.07 Å
Ru ×4 at 0.0000 0.5000 0.5000; neighbours 2 Ru at 2.57 Å, 4 Co at 2.59 Å, 6 Er at 3.01–3.05 Å
Volume 48.6 Å³ per formula unit, formation energy -0.83 eV per formula unit